## Reactions of As2O5 with oxides of the alkaline earth metals (calculated, machine-learned potential, ±3 kcal/mol)

element,reaction,reaction energy per formula unit formed (kcal/mol),change in volume (%)
Ca,CaO + As2O5 → CaAs2O6,-62,-8.5
Sr,SrO + As2O5 → SrAs2O6,-72,-6.6
Ba,BaO + As2O5 → BaAs2O6,-74,-0.2